## Crystal structure (computed, ±3 kJ/mol per atom)

Sc2Mo3O12
Space group Pbcn (No. 60), 68 atoms in the conventional cell
Cell: a = 13.198 Å, b = 9.565 Å, c = 9.646 Å
Sc ×8 at 0.6198 0.7509 0.9641
Mo ×8 at 0.1448 0.8986 0.3795
Mo ×4 at 0.0000 0.5248 0.7500
O ×8 at 0.9414 0.6298 0.6237
O ×8 at 0.9079 0.4175 0.8280
O ×8 at 0.5261 0.6741 0.5805
O ×8 at 0.6411 0.4194 0.5947
O ×8 at 0.7372 0.6763 0.5119
O ×8 at 0.6735 0.6354 0.7955
Volume 304.4 Å³ per formula unit, formation energy -4241 kJ/mol


## Crystal structures (±0.05 eV per atom)

### Li3CrCPO7
Space group P1 (No. 1), 52 atoms in the conventional cell
Cell: a = 6.379 Å, b = 8.604 Å, c = 9.746 Å, α = 95.83 °, β = 90.50 °, γ = 90.36 °
Li ×1 at 0.8877 0.9200 0.4122
Li ×1 at 0.7274 0.8867 0.9053
Li ×1 at 0.5020 0.6992 0.1206
Li ×1 at 0.9723 0.7278 0.6573
Li ×1 at 0.5220 0.7382 0.6521
Li ×1 at 0.2502 0.6384 0.8725
Li ×1 at 0.4610 0.2794 0.3628
Li ×1 at 0.9890 0.2987 0.3673
Li ×1 at 0.4660 0.2751 0.8575
Li ×1 at 0.0280 0.2583 0.8570
Li ×1 at 0.3867 0.0812 0.0841
Li ×1 at 0.2542 0.1040 0.6023
Cr ×1 at 0.0517 0.7542 0.1148
Cr ×1 at 0.2382 0.6639 0.4104
Cr ×1 at 0.7392 0.3426 0.0961
Cr ×1 at 0.7349 0.3334 0.6002
P ×1 at 0.7289 0.6016 0.3760
P ×1 at 0.7316 0.5945 0.8689
P ×1 at 0.2328 0.4024 0.1276
P ×1 at 0.2320 0.4038 0.6331
C ×1 at 0.2799 0.9603 0.3304
C ×1 at 0.2343 0.9529 0.8404
C ×1 at 0.7856 0.0483 0.1672
C ×1 at 0.7362 0.0387 0.6642
O ×1 at 0.1950 0.9676 0.4481
O ×1 at 0.8775 0.9314 0.2130
O ×1 at 0.2226 0.9379 0.9694
O ×1 at 0.2809 0.8194 0.2591
O ×1 at 0.7441 0.9070 0.7151
O ×1 at 0.2333 0.8332 0.7505
O ×1 at 0.9251 0.6973 0.4280
O ×1 at 0.5440 0.6874 0.4471
O ×1 at 0.9288 0.6852 0.9268
O ×1 at 0.5472 0.6968 0.9202
O ×1 at 0.2499 0.5695 0.0856
O ×1 at 0.7126 0.5938 0.2184
O ×1 at 0.2213 0.5680 0.5893
O ×1 at 0.7412 0.5828 0.7109
O ×1 at 0.2219 0.4080 0.2858
O ×1 at 0.7407 0.4330 0.4154
O ×1 at 0.2391 0.4140 0.7901
O ×1 at 0.7164 0.4300 0.9132
O ×1 at 0.0438 0.3176 0.0577
O ×1 at 0.4252 0.3065 0.0764
O ×1 at 0.4212 0.3095 0.5720
O ×1 at 0.0461 0.3008 0.5751
O ×1 at 0.7886 0.1818 0.2403
O ×1 at 0.3588 0.0743 0.2790
O ×1 at 0.7366 0.1689 0.7462
O ×1 at 0.6893 0.0348 0.0518
O ×1 at 0.2494 0.0923 0.7998
O ×1 at 0.7274 0.0474 0.5353
Volume 133.0 Å³ per formula unit, formation energy -29.54 eV per formula unit

---

### LiFe2N2
Space group P2_1/c (No. 14), 20 atoms in the conventional cell
Cell: a = 5.305 Å, b = 6.179 Å, c = 5.873 Å, β = 94.49 °
Li ×4 at 0.3564 0.5603 0.6156
Fe ×4 at 0.0830 0.8440 0.7264
Fe ×4 at 0.6639 0.6380 0.9678
N ×4 at 0.2127 0.1364 0.8358
N ×4 at 0.2949 0.6593 0.9413
Volume 48.0 Å³ per formula unit, formation energy -0.26 eV per formula unit